Crystal structures (computed, from a machine-learned potential, ±5 kJ/mol per atom)

### Ca3Nd4Fe2Nb6O28
Space group P1 (No. 1), 43 atoms in the conventional cell
Cell: a = 7.213 Å, b = 7.409 Å, c = 10.357 Å, α = 89.95 °, β = 89.25 °, γ = 89.88 °
Ca ×1 at 0.2617 0.2521 0.7398; neighbours 8 O at 2.27–2.75 Å
Ca ×1 at 0.7350 0.7519 0.2539; neighbours 8 O at 2.27–2.70 Å
Ca ×1 at 0.5011 0.4957 0.0003; neighbours 8 O at 2.25–2.69 Å
Nd ×1 at 0.7389 0.2556 0.2595; neighbours 8 O at 2.24–2.74 Å
Nd ×1 at 0.2635 0.7446 0.7456; neighbours 8 O at 2.24–2.70 Å
Nd ×1 at 0.0017 0.9972 0.5010; neighbours 8 O at 2.05–2.60 Å
Nd ×1 at 0.9994 0.4931 0.9989; neighbours 8 O at 2.25–2.69 Å
Nb ×1 at 0.4966 0.9998 0.9997; neighbours 6 O at 1.96–2.00 Å
Nb ×1 at 0.4967 0.5176 0.4926; neighbours 6 O at 1.88–2.13 Å
Nb ×1 at 0.2298 0.7457 0.2434; neighbours 6 O at 1.89–2.04 Å
Nb ×1 at 0.2373 0.2430 0.2542; neighbours 6 O at 1.89–2.11 Å
Nb ×1 at 0.7473 0.2559 0.7413; neighbours 6 O at 1.84–2.17 Å
Nb ×1 at 0.7671 0.7529 0.7510; neighbours 6 O at 1.91–2.09 Å
Fe ×1 at 0.9960 0.0080 0.9970; neighbours 6 O at 1.81–2.10 Å
Fe ×1 at 0.0011 0.4981 0.5020; neighbours 6 O at 1.98–2.02 Å
O ×1 at 0.5605 0.3123 0.6288; neighbours 2 Nb at 1.84–2.13 Å, 1 Ca at 2.47 Å
O ×1 at 0.2319 0.0005 0.3114; neighbours 2 Nb at 1.89–2.02 Å, 1 Nd at 2.55 Å
O ×1 at 0.2211 0.9947 0.6246; neighbours 2 Nd at 2.05–2.26 Å, 1 Ca at 2.27 Å
O ×1 at 0.2443 0.9974 0.9328; neighbours 1 Fe at 1.90 Å, 1 Nb at 1.96 Å, 1 Nd at 2.70 Å, 1 Ca at 2.75 Å
O ×1 at 0.0429 0.2129 0.1284; neighbours 1 Nb at 1.94 Å, 1 Fe at 2.07 Å, 2 Nd at 2.49–2.58 Å
O ×1 at 0.0495 0.8119 0.1172; neighbours 1 Nb at 1.92 Å, 1 Fe at 1.95 Å, 1 Nd at 2.69 Å, 1 Ca at 2.70 Å
O ×1 at 0.0478 0.2974 0.3796; neighbours 1 Nb at 1.92 Å, 1 Fe at 1.98 Å, 2 Nd at 2.57 Å
O ×1 at 0.9544 0.2966 0.6288; neighbours 1 Nb at 1.91 Å, 1 Fe at 2.01 Å, 1 Ca at 2.53 Å, 1 Nd at 2.60 Å
O ×1 at 0.7586 0.4935 0.8295; neighbours 2 Nb at 1.99–2.09 Å, 1 Nd at 2.49 Å, 1 Ca at 2.55 Å
O ×1 at 0.7562 0.0043 0.0663; neighbours 1 Fe at 1.86 Å, 1 Nb at 2.00 Å, 1 Ca at 2.70 Å, 1 Nd at 2.74 Å
O ×1 at 0.7487 0.4988 0.1305; neighbours 2 Nd at 2.24 Å, 2 Ca at 2.25–2.27 Å
O ×1 at 0.7698 0.9969 0.6917; neighbours 2 Nb at 1.91–1.99 Å, 1 Nd at 2.57 Å
O ×1 at 0.7494 0.4961 0.4264; neighbours 1 Nb at 1.94 Å, 1 Fe at 1.99 Å, 1 Nd at 2.49 Å, 1 Ca at 2.61 Å
O ×1 at 0.5613 0.6800 0.6345; neighbours 2 Nb at 1.96–2.00 Å, 1 Nd at 2.47 Å
O ×1 at 0.5515 0.1903 0.8739; neighbours 2 Nb at 1.96–2.02 Å, 2 Ca at 2.56–2.64 Å
O ×1 at 0.5513 0.8030 0.8742; neighbours 2 Nb at 1.99–2.03 Å, 1 Nd at 2.52 Å, 1 Ca at 2.65 Å
O ×1 at 0.4399 0.3220 0.3669; neighbours 2 Nb at 1.97–2.00 Å, 1 Nd at 2.46 Å
O ×1 at 0.4500 0.1953 0.1276; neighbours 2 Nb at 1.99–2.04 Å, 1 Nd at 2.55 Å, 1 Ca at 2.61 Å
O ×1 at 0.4495 0.8092 0.1269; neighbours 2 Nb at 1.96–2.04 Å, 2 Ca at 2.49–2.69 Å
O ×1 at 0.2533 0.5053 0.5766; neighbours 1 Nb at 1.95 Å, 1 Fe at 1.99 Å, 1 Nd at 2.49 Å, 1 Ca at 2.52 Å
O ×1 at 0.2429 0.5032 0.1706; neighbours 2 Nb at 1.95–2.11 Å, 1 Nd at 2.52 Å, 1 Ca at 2.55 Å
O ×1 at 0.2532 0.4986 0.8709; neighbours 2 Nd at 2.24 Å, 2 Ca at 2.25–2.28 Å
O ×1 at 0.0512 0.6982 0.3738; neighbours 1 Nb at 1.89 Å, 1 Fe at 2.02 Å, 1 Nd at 2.60 Å, 1 Ca at 2.64 Å
O ×1 at 0.9535 0.7006 0.6232; neighbours 1 Nb at 1.91 Å, 1 Fe at 1.98 Å, 2 Nd at 2.56–2.61 Å
O ×1 at 0.9519 0.1904 0.8853; neighbours 1 Fe at 1.81 Å, 1 Nb at 2.17 Å, 1 Nd at 2.56 Å, 1 Ca at 2.72 Å
O ×1 at 0.9591 0.7847 0.8753; neighbours 1 Nb at 1.92 Å, 1 Fe at 2.10 Å, 2 Nd at 2.53–2.58 Å
O ×1 at 0.7833 0.0013 0.3759; neighbours 2 Nd at 2.05–2.26 Å, 1 Ca at 2.27 Å
O ×1 at 0.4401 0.6932 0.3681; neighbours 2 Nb at 1.88–2.04 Å, 1 Ca at 2.46 Å
Volume 553.5 Å³ per formula unit, formation energy -12555 kJ/mol

---

### Eu3GaP3
Space group Cmce (No. 64), 56 atoms in the conventional cell
Cell: a = 18.437 Å, b = 6.286 Å, c = 12.204 Å
Eu ×8 at 0.5000 0.3203 0.8516; neighbours 6 P at 3.01–3.37 Å, 2 Ga at 3.14 Å, 9 Eu at 4.00–4.72 Å
Eu ×16 at 0.6765 0.8095 0.3686; neighbours 1 Ga at 3.02 Å, 6 P at 3.02–3.33 Å, 10 Eu at 3.97–4.72 Å
Ga ×8 at 0.5867 0.5000 0.5000; neighbours 4 P at 2.40–2.43 Å, 4 Eu at 3.02–3.14 Å
P ×8 at 0.0000 0.2909 0.8958; neighbours 2 Ga at 2.43 Å, 6 Eu at 3.01–3.37 Å
P ×16 at 0.6600 0.2092 0.8791; neighbours 1 Ga at 2.40 Å, 6 Eu at 3.02–3.28 Å
Volume 176.8 Å³ per formula unit, formation energy -787 kJ/mol

---

### MgPb5Ti2Nb2O15
Space group P1 (No. 1), 25 atoms in the conventional cell
Cell: a = 5.640 Å, b = 5.657 Å, c = 11.948 Å, α = 103.08 °, β = 90.81 °, γ = 118.94 °
Mg ×1 at 0.6885 0.3909 0.1011; neighbours 6 O at 2.04–2.15 Å
Ti ×1 at 0.8802 0.7818 0.6956; neighbours 6 O at 1.81–2.22 Å
Ti ×1 at 0.4857 0.9855 0.5059; neighbours 6 O at 1.82–2.20 Å
Nb ×1 at 0.2820 0.5957 0.9050; neighbours 6 O at 1.84–2.27 Å
Nb ×1 at 0.0888 0.1795 0.2977; neighbours 6 O at 1.83–2.29 Å
Pb ×1 at 0.9247 0.9595 0.9955; neighbours 9 O at 2.38–3.04 Å
Pb ×1 at 0.5460 0.1629 0.8053; neighbours 9 O at 2.40–3.02 Å
Pb ×1 at 0.1543 0.3515 0.6011; neighbours 10 O at 2.38–3.06 Å
Pb ×1 at 0.7590 0.5409 0.3958; neighbours 9 O at 2.41–3.00 Å
Pb ×1 at 0.3609 0.7299 0.2039; neighbours 9 O at 2.38–3.08 Å
O ×1 at 0.3237 0.6382 0.4056; neighbours 1 Ti at 1.82 Å, 1 Nb at 2.29 Å, 4 Pb at 2.57–3.05 Å
O ×1 at 0.7293 0.4316 0.5995; neighbours 2 Ti at 1.81–2.20 Å, 3 Pb at 2.63–3.05 Å
O ×1 at 0.1308 0.2254 0.7972; neighbours 1 Nb at 1.95 Å, 1 Ti at 2.22 Å, 3 Pb at 2.54–3.04 Å
O ×1 at 0.5263 0.0041 0.9873; neighbours 1 Nb at 2.01 Å, 1 Mg at 2.04 Å, 2 Pb at 2.38–2.52 Å
O ×1 at 0.9151 0.8212 0.2028; neighbours 1 Nb at 1.83 Å, 1 Mg at 2.15 Å, 4 Pb at 2.75–3.00 Å
O ×1 at 0.4137 0.3429 0.2155; neighbours 1 Nb at 2.00 Å, 1 Mg at 2.04 Å, 2 Pb at 2.38–2.52 Å
O ×1 at 0.8243 0.1385 0.4069; neighbours 1 Nb at 1.96 Å, 1 Ti at 2.17 Å, 3 Pb at 2.51–3.08 Å
O ×1 at 0.2290 0.9382 0.6040; neighbours 2 Ti at 1.83–2.16 Å, 2 Pb at 2.58–2.62 Å
O ×1 at 0.6333 0.7262 0.7988; neighbours 1 Ti at 1.83 Å, 1 Nb at 2.27 Å, 4 Pb at 2.52–3.06 Å
O ×1 at 0.0180 0.5197 0.0013; neighbours 1 Nb at 1.84 Å, 1 Mg at 2.13 Å, 4 Pb at 2.71–3.02 Å
O ×1 at 0.9330 0.3354 0.2090; neighbours 1 Nb at 1.95 Å, 1 Mg at 2.05 Å, 3 Pb at 2.38–2.91 Å
O ×1 at 0.3331 0.1410 0.4075; neighbours 1 Nb at 2.01 Å, 1 Ti at 2.02 Å, 3 Pb at 2.41–3.03 Å
O ×1 at 0.7356 0.9407 0.6022; neighbours 2 Ti at 1.95 Å, 3 Pb at 2.38–3.00 Å
O ×1 at 0.1327 0.7324 0.7958; neighbours 1 Ti at 2.01 Å, 1 Nb at 2.02 Å, 3 Pb at 2.40–2.98 Å
O ×1 at 0.5250 0.5323 0.9961; neighbours 1 Nb at 1.95 Å, 1 Mg at 2.05 Å, 3 Pb at 2.38–2.84 Å
Volume 321.5 Å³ per formula unit, formation energy -5638 kJ/mol

---

### PdH12N10O8
Space group P-1 (No. 2), 31 atoms in the conventional cell
Cell: a = 6.930 Å, b = 7.178 Å, c = 7.233 Å, α = 98.99 °, β = 109.00 °, γ = 116.39 °
H ×2 at 0.7217 0.0167 0.1554; neighbours 1 N at 1.02 Å
H ×2 at 0.1089 0.1883 0.7395; neighbours 1 N at 1.02 Å
H ×2 at 0.1935 0.7737 0.9254; neighbours 1 N at 1.02 Å
H ×2 at 0.9920 0.2451 0.2968; neighbours 1 N at 1.02 Å
H ×2 at 0.1963 0.3839 0.9527; neighbours 1 N at 1.02 Å
H ×2 at 0.0886 0.7699 0.2187; neighbours 1 N at 1.02 Å
Pd ×1 at 0.0000 0.0000 0.0000; neighbours 4 N at 2.04 Å
N ×2 at 0.8657 0.1391 0.1484; neighbours 3 H at 1.02 Å, 1 Pd at 2.04 Å
N ×2 at 0.6813 0.3761 0.6481; neighbours 2 N at 1.34–1.40 Å
N ×2 at 0.0618 0.2261 0.8528; neighbours 3 H at 1.02 Å, 1 Pd at 2.04 Å
N ×2 at 0.6300 0.3174 0.4367; neighbours 2 O at 1.22 Å, 1 N at 1.40 Å
N ×2 at 0.5068 0.7439 0.3161; neighbours 2 O at 1.23–1.25 Å, 1 N at 1.34 Å
O ×2 at 0.2461 0.5264 0.6057; neighbours 1 N at 1.23 Å
O ×2 at 0.5496 0.2896 0.8746; neighbours 1 N at 1.25 Å
O ×2 at 0.7170 0.8663 0.4502; neighbours 1 N at 1.23 Å
O ×2 at 0.5079 0.8739 0.6862; neighbours 1 N at 1.22 Å
Volume 284.9 Å³ per formula unit, formation energy -607 kJ/mol

* * *

Crystal structures (±3 kJ/mol per atom)

Li3SbN3O9F3
Space group P2_1 (No. 4), 38 atoms in the conventional cell
Cell: a = 9.158 Å, b = 5.315 Å, c = 10.454 Å, β = 115.39 °
Li ×2; neighbours 2 F at 1.87–1.90 Å, 2 O at 1.94–1.97 Å
Li ×2; neighbours 1 F at 1.90 Å, 4 O at 1.94–2.25 Å
Li ×2; neighbours 5 O at 1.99–2.20 Å
Sb ×2; neighbours 3 F at 1.90–2.09 Å, 1 O at 2.36 Å
N ×2; neighbours 3 O at 1.23–1.26 Å
N ×2; neighbours 3 O at 1.24 Å
N ×2; neighbours 3 O at 1.23–1.26 Å
O ×2; neighbours 1 N at 1.26 Å, 1 Sb at 2.36 Å
O ×2; neighbours 1 N at 1.24 Å
O ×2; neighbours 1 N at 1.23 Å, 1 Li at 1.94 Å
O ×2; neighbours 1 N at 1.25 Å, 1 Li at 1.94 Å
O ×2; neighbours 1 N at 1.25 Å, 2 Li at 2.00 Å
O ×2; neighbours 1 N at 1.24 Å, 2 Li at 2.03–2.20 Å
O ×2; neighbours 1 N at 1.26 Å, 2 Li at 2.03–2.18 Å
O ×2; neighbours 1 N at 1.23 Å, 1 Li at 1.99 Å
O ×2; neighbours 1 N at 1.26 Å, 2 Li at 1.97–2.25 Å
F ×2; neighbours 1 Li at 1.90 Å, 1 Sb at 1.97 Å
F ×2; neighbours 2 Li at 1.87–1.90 Å, 1 Sb at 2.09 Å
F ×2; neighbours 1 Sb at 1.90 Å
Volume 229.9 Å³ per formula unit, formation energy -2362 kJ/mol

SiO2
Space group Ima2 (No. 46), 24 atoms in the conventional cell
Cell: a = 9.819 Å, b = 8.484 Å, c = 5.065 Å
Si ×8; neighbours 4 O at 1.60 Å
O ×8; neighbours 2 Si at 1.61 Å
O ×4; neighbours 2 Si at 1.60 Å
O ×4; neighbours 2 Si at 1.61 Å
Volume 52.7 Å³ per formula unit, formation energy -914 kJ/mol